## Na4Al3Si3ClO16 polymorphs (calculated, from a machine-learned potential, ±4 kcal/mol)

A) P1, 369.7 Å³ per formula unit, relative energy 9.8 kcal/mol
   Na: 6 to 9 O at 2.28–3.04 Å, 0 to 1 Cl at 3.10–3.46 Å
   Al: 4 O at 1.73–1.75 Å
   Si: 4 O at 1.61–1.63 Å
   Cl: 3 to 4 O at 1.43–1.48 Å, 3 Na at 3.10–3.46 Å
   O: 0 to 1 Si at 1.61–1.63 Å, 0 to 1 Al at 1.73–1.75 Å, 1 to 2 Na at 2.28–3.04 Å, 0 to 1 Cl at 1.43–1.48 Å

B) P1, 371.1 Å³ per formula unit, relative energy 0.0 kcal/mol
   Na: 6 to 8 O at 2.30–3.01 Å, 0 to 2 Cl at 3.26–3.41 Å
   Al: 4 O at 1.72–1.75 Å
   Si: 4 O at 1.60–1.62 Å
   Cl: 2 to 4 O at 1.43–1.49 Å, 3 Na at 3.26–3.41 Å
   O: 0 to 1 Si at 1.60–1.62 Å, 0 to 1 Al at 1.72–1.75 Å, 1 to 2 Na at 2.30–3.01 Å, 0 to 1 Cl at 1.43–1.49 Å, 0 to 1 O at 1.30 Å